# Crystal structures (computed, ±0.03 eV/atom)

### AlSn3Se2ClO8
Space group P2_1 (No. 4), 30 atoms in the conventional cell
Cell: a = 6.775 Å, b = 8.419 Å, c = 10.512 Å, β = 98.91 °
Al ×2 at 0.2303 0.2437 0.2455; neighbours 4 O at 1.75–1.77 Å
Sn ×2 at 0.4961 0.4554 0.9035; neighbours 3 O at 2.05–2.59 Å, 1 Cl at 2.73 Å
Sn ×2 at 0.4443 0.5166 0.5000; neighbours 2 O at 2.05–2.16 Å, 2 Cl at 2.77–3.08 Å
Sn ×2 at 0.3691 0.8640 0.7767; neighbours 4 O at 2.15–2.53 Å
Se ×2 at 0.0735 0.7576 0.0165; neighbours 3 O at 1.67–1.72 Å
Se ×2 at 0.0179 0.6916 0.5283; neighbours 3 O at 1.68–1.71 Å
Cl ×2 at 0.4515 0.2785 0.6831; neighbours 3 Sn at 2.73–3.08 Å
O ×2 at 0.4432 0.1546 0.1962; neighbours 1 Al at 1.77 Å, 2 Sn at 2.05–2.17 Å
O ×2 at 0.0849 0.3347 0.1118; neighbours 1 Se at 1.72 Å, 1 Al at 1.76 Å
O ×2 at 0.9291 0.6393 0.6662; neighbours 1 Se at 1.71 Å, 1 Al at 1.76 Å
O ×2 at 0.2531 0.6818 0.9416; neighbours 1 Se at 1.67 Å, 2 Sn at 2.53–2.59 Å
O ×2 at 0.7714 0.2924 0.4122; neighbours 1 Se at 1.70 Å, 1 Sn at 2.15 Å
O ×2 at 0.8761 0.0196 0.5075; neighbours 1 Se at 1.68 Å, 1 Sn at 2.16 Å
O ×2 at 0.1807 0.9296 0.0780; neighbours 1 Se at 1.70 Å, 1 Sn at 2.18 Å
O ×2 at 0.3763 0.3909 0.3324; neighbours 1 Al at 1.75 Å, 2 Sn at 2.05–2.23 Å
Volume 296.2 Å³ per formula unit, formation energy −1.458 eV/atom

### AlTi3Se2ClO8
Space group P1 (No. 1), 30 atoms in the conventional cell
Cell: a = 7.076 Å, b = 7.106 Å, c = 9.339 Å, α = 88.59 °, β = 74.66 °, γ = 81.00 °
Ti ×1 at 0.5094 0.8849 0.0874; neighbours 6 O at 1.84–2.30 Å, 1 Ti at 2.76 Å
Ti ×1 at 0.5530 0.0855 0.4379; neighbours 4 O at 1.86–2.09 Å, 1 Cl at 2.39 Å, 1 Ti at 2.75 Å
Ti ×1 at 0.0880 0.9073 0.9395; neighbours 4 O at 2.00–2.16 Å, 1 Cl at 2.41 Å, 1 Se at 2.57 Å
Ti ×1 at 0.1938 0.1532 0.2313; neighbours 5 O at 1.94–2.13 Å, 1 Cl at 2.57 Å, 1 Ti at 2.76 Å
Ti ×1 at 0.7201 0.8281 0.7417; neighbours 5 O at 1.87–2.10 Å, 1 Cl at 2.59 Å
Ti ×1 at 0.8895 0.1453 0.5139; neighbours 4 O at 1.82–2.21 Å, 1 Cl at 2.44 Å, 1 Ti at 2.75 Å
Al ×1 at 0.7949 0.1566 0.8343; neighbours 4 O at 1.70–1.87 Å
Al ×1 at 0.2986 0.7598 0.3816; neighbours 3 O at 1.73–1.80 Å
Se ×1 at 0.1919 0.2551 0.8893; neighbours 2 O at 1.73–1.82 Å
Se ×1 at 0.8969 0.6259 0.0194; neighbours 2 O at 1.78 Å, 1 Ti at 2.57 Å
Se ×1 at 0.1818 0.4707 0.5296; neighbours 2 O at 1.74 Å
Se ×1 at 0.7144 0.6835 0.4153; neighbours 2 O at 1.76–1.83 Å
Cl ×1 at 0.8147 0.2246 0.2766; neighbours 3 Ti at 2.39–2.57 Å
Cl ×1 at 0.3808 0.7105 0.7931; neighbours 2 Ti at 2.41–2.59 Å
O ×1 at 0.9454 0.9215 0.7608; neighbours 2 Ti at 1.87–2.16 Å, 1 Al at 1.87 Å
O ×1 at 0.7072 0.6640 0.9237; neighbours 1 Se at 1.78 Å, 2 Ti at 2.03–2.25 Å
O ×1 at 0.0896 0.3476 0.4091; neighbours 1 Se at 1.75 Å, 2 Ti at 2.09–2.21 Å
O ×1 at 0.5907 0.0405 0.9057; neighbours 1 Al at 1.75 Å, 2 Ti at 2.01–2.10 Å
O ×1 at 0.4669 0.8228 0.4802; neighbours 1 Al at 1.80 Å, 1 Se at 1.83 Å, 1 Ti at 2.05 Å
O ×1 at 0.1092 0.9557 0.4026; neighbours 1 Al at 1.75 Å, 2 Ti at 1.97–2.13 Å
O ×1 at 0.2427 0.9358 0.0872; neighbours 3 Ti at 1.87–2.01 Å
O ×1 at 0.9423 0.1954 0.9542; neighbours 1 Al at 1.77 Å, 1 Se at 1.82 Å, 1 Ti at 2.13 Å
O ×1 at 0.8344 0.2945 0.6804; neighbours 1 Al at 1.70 Å, 1 Ti at 1.82 Å
O ×1 at 0.8363 0.8656 0.0874; neighbours 1 Se at 1.78 Å, 2 Ti at 2.00–2.30 Å
O ×1 at 0.6577 0.0156 0.6073; neighbours 3 Ti at 1.89–1.99 Å
O ×1 at 0.4633 0.0644 0.2433; neighbours 3 Ti at 1.89–2.09 Å
O ×1 at 0.4663 0.6849 0.2147; neighbours 1 Al at 1.73 Å, 1 Ti at 1.84 Å
O ×1 at 0.4036 0.3167 0.5166; neighbours 1 Se at 1.74 Å, 1 Ti at 1.86 Å
O ×1 at 0.2131 0.3189 0.0613; neighbours 1 Se at 1.73 Å, 1 Ti at 1.94 Å
O ×1 at 0.8035 0.6652 0.5745; neighbours 1 Se at 1.76 Å, 1 Ti at 1.87 Å
Volume 223.6 Å³ per formula unit, formation energy −2.100 eV/atom

### AlV3Se2ClO8
Space group P-1 (No. 2), 30 atoms in the conventional cell
Cell: a = 6.289 Å, b = 7.013 Å, c = 9.188 Å, α = 108.77 °, β = 90.71 °, γ = 91.48 °
Al ×2 at 0.2881 0.7472 0.2455; neighbours 6 O at 1.88–1.98 Å
V ×1 at 0.0000 0.5000 0.0000; neighbours 4 O at 1.94–2.05 Å, 2 V at 2.75 Å
V ×1 at 0.0000 0.5000 0.5000; neighbours 4 O at 2.04–2.20 Å, 2 Cl at 2.70 Å
V ×1 at 0.0000 0.0000 0.0000; neighbours 4 O at 2.07–2.15 Å, 2 Cl at 2.55 Å
V ×2 at 0.1829 0.2239 0.7542; neighbours 4 O at 2.03–2.09 Å, 2 V at 2.59–2.75 Å, 1 Cl at 2.60 Å
V ×1 at 0.0000 0.0000 0.5000; neighbours 4 O at 2.07 Å, 2 V at 2.59 Å, 2 Cl at 2.71 Å
Se ×2 at 0.4568 0.2815 0.0742; neighbours 3 O at 1.64–1.73 Å
Se ×2 at 0.4521 0.2318 0.4458; neighbours 3 O at 1.65–1.73 Å
Cl ×2 at 0.1177 0.8455 0.7233; neighbours 4 V at 2.55–2.71 Å
O ×2 at 0.0785 0.7798 0.1081; neighbours 1 Al at 1.88 Å, 3 V at 1.94–2.15 Å
O ×2 at 0.5359 0.7763 0.1220; neighbours 1 Se at 1.72 Å, 1 Al at 1.98 Å, 1 V at 2.09 Å
O ×2 at 0.4519 0.2853 0.6432; neighbours 1 Se at 1.73 Å, 1 Al at 1.97 Å, 1 V at 2.09 Å
O ×2 at 0.2748 0.4715 0.1131; neighbours 1 Se at 1.73 Å, 1 Al at 1.92 Å, 1 V at 2.05 Å
O ×2 at 0.7031 0.5912 0.5720; neighbours 1 Se at 1.65 Å, 1 V at 2.04 Å
O ×2 at 0.7117 0.9820 0.6023; neighbours 1 Se at 1.73 Å, 1 Al at 1.96 Å, 1 V at 2.07 Å
O ×2 at 0.3045 0.0944 0.0868; neighbours 1 Se at 1.64 Å, 1 V at 2.07 Å
O ×2 at 0.0581 0.7072 0.3678; neighbours 1 Al at 1.91 Å, 3 V at 2.03–2.20 Å
Volume 191.7 Å³ per formula unit, formation energy −1.687 eV/atom

### AlW3Se2ClO8
Space group P1 (No. 1), 30 atoms in the conventional cell
Cell: a = 7.432 Å, b = 7.714 Å, c = 11.064 Å, α = 73.61 °, β = 87.64 °, γ = 74.90 °
Al ×1 at 0.1687 0.6037 0.6798; neighbours 4 O at 1.74–1.77 Å
Al ×1 at 0.8070 0.3847 0.2429; neighbours 4 O at 1.70–1.85 Å
W ×1 at 0.8981 0.6444 0.9434; neighbours 4 O at 1.81–2.05 Å, 1 Se at 2.37 Å
W ×1 at 0.0423 0.0673 0.4718; neighbours 3 O at 1.77–1.93 Å, 2 Se at 2.41–3.39 Å, 1 W at 2.70 Å
W ×1 at 0.9897 0.9383 0.0580; neighbours 3 O at 1.71–1.86 Å, 1 Cl at 2.30 Å, 1 Se at 2.77 Å
W ×1 at 0.3566 0.3206 0.3111; neighbours 3 O at 1.69–2.06 Å, 1 Cl at 2.36 Å, 1 Se at 2.52 Å
W ×1 at 0.5973 0.6434 0.6928; neighbours 4 O at 1.71–1.81 Å
W ×1 at 0.9495 0.4091 0.5101; neighbours 4 O at 1.81–2.04 Å, 1 Se at 2.43 Å, 1 W at 2.70 Å, 1 Cl at 3.27 Å
Se ×1 at 0.6964 0.9498 0.9064; neighbours 2 W at 2.37–2.77 Å
Se ×1 at 0.5570 0.9390 0.1718; neighbours 1 O at 1.85 Å, 1 Se at 2.34 Å
Se ×1 at 0.7759 0.1759 0.5883; neighbours 2 W at 2.41–2.43 Å
Se ×1 at 0.4860 0.9702 0.3737; neighbours 1 Se at 2.34 Å, 2 W at 2.52–3.39 Å
Cl ×1 at 0.2791 0.5980 0.3744; neighbours 2 W at 2.36–3.27 Å
Cl ×1 at 0.0435 0.1616 0.8824; neighbours 1 W at 2.30 Å
O ×1 at 0.7318 0.5651 0.8376; neighbours 2 W at 1.79–2.05 Å
O ×1 at 0.4107 0.5289 0.7080; neighbours 1 Al at 1.75 Å, 1 W at 1.81 Å
O ×1 at 0.5828 0.3687 0.2580; neighbours 1 Al at 1.70 Å, 1 W at 1.85 Å
O ×1 at 0.0619 0.6390 0.8168; neighbours 1 Al at 1.74 Å, 1 W at 1.82 Å
O ×1 at 0.9443 0.1427 0.3163; neighbours 1 W at 1.77 Å, 1 Al at 1.85 Å
O ×1 at 0.8699 0.5039 0.3461; neighbours 1 Al at 1.80 Å, 1 W at 1.81 Å
O ×1 at 0.0847 0.7048 0.0431; neighbours 2 W at 1.81–2.03 Å
O ×1 at 0.1589 0.9686 0.1443; neighbours 1 W at 1.71 Å
O ×1 at 0.0907 0.4399 0.6304; neighbours 1 Al at 1.74 Å, 1 W at 1.83 Å
O ×1 at 0.8040 0.9458 0.1752; neighbours 1 Se at 1.85 Å, 1 W at 1.86 Å
O ×1 at 0.7411 0.6008 0.5632; neighbours 2 W at 1.81–2.04 Å
O ×1 at 0.1846 0.2484 0.4576; neighbours 3 W at 1.93–2.06 Å
O ×1 at 0.8462 0.4806 0.0852; neighbours 1 Al at 1.74 Å, 1 W at 1.81 Å
O ×1 at 0.1207 0.8251 0.5663; neighbours 1 Al at 1.77 Å, 1 W at 1.82 Å
O ×1 at 0.2178 0.3516 0.1857; neighbours 1 W at 1.69 Å
O ×1 at 0.5030 0.8797 0.6593; neighbours 1 W at 1.71 Å
Volume 293.6 Å³ per formula unit, formation energy −1.713 eV/atom

### Al2SnCl6O
Space group P2_1/c (No. 14), 40 atoms in the conventional cell
Cell: a = 9.299 Å, b = 12.019 Å, c = 12.465 Å, β = 131.91 °
Al ×4 at 0.8661 0.1156 0.2334; neighbours 1 O at 1.75 Å, 3 Cl at 2.11–2.17 Å
Al ×4 at 0.4495 0.0093 0.0761; neighbours 2 O at 1.79 Å, 2 Cl at 2.10 Å
Sn ×4 at 0.2738 0.9780 0.2924; neighbours 6 Cl at 2.60–3.26 Å
Cl ×4 at 0.9930 0.1844 0.1570; neighbours 1 Al at 2.12 Å, 1 Sn at 3.15 Å
Cl ×4 at 0.8094 0.2746 0.8329; neighbours 1 Al at 2.11 Å, 1 Sn at 3.26 Å
Cl ×4 at 0.4937 0.1387 0.4708; neighbours 2 Sn at 2.60 Å
Cl ×4 at 0.9375 0.0160 0.6213; neighbours 1 Al at 2.17 Å, 1 Sn at 2.80 Å
Cl ×4 at 0.7511 0.8766 0.9610; neighbours 1 Al at 2.10 Å
Cl ×4 at 0.4417 0.0940 0.7460; neighbours 1 Al at 2.12 Å, 1 Sn at 3.11 Å
O ×4 at 0.3578 0.9431 0.9122; neighbours 3 Al at 1.75–1.79 Å
Volume 259.2 Å³ per formula unit, formation energy −1.912 eV/atom

### Sr6Al7ClO16
Space group I-42d (No. 122), 120 atoms in the conventional cell
Cell: a = 12.300 Å, c = 12.335 Å
Sr ×8 at 0.0000 0.5000 0.5204; neighbours 6 O at 2.51–2.64 Å, 1 Cl at 2.83 Å
Sr ×8 at 0.2500 0.8914 0.8750; neighbours 6 O at 2.43–2.57 Å
Sr ×8 at 0.2500 0.1366 0.3750; neighbours 6 O at 2.49–2.58 Å, 2 Cl at 3.83 Å
Al ×4 at 0.5000 0.0000 0.7500; neighbours 4 O at 1.75 Å
Al ×8 at 0.7500 0.1270 0.3750; neighbours 4 O at 1.76 Å
Al ×16 at 0.5151 0.2342 0.8912; neighbours 4 O at 1.72–1.78 Å
Cl ×4 at 0.0000 0.5000 0.7500; neighbours 6 Sr at 2.83–3.83 Å
O ×16 at 0.9554 0.1027 0.9120; neighbours 2 Al at 1.75–1.78 Å, 2 Sr at 2.57–2.64 Å
O ×16 at 0.8518 0.2829 0.8311; neighbours 2 Al at 1.76–1.78 Å, 2 Sr at 2.54–2.58 Å
O ×16 at 0.7047 0.0400 0.4787; neighbours 2 Al at 1.76–1.78 Å, 2 Sr at 2.56–2.58 Å
O ×16 at 0.1894 0.5664 0.5574; neighbours 1 Al at 1.72 Å, 3 Sr at 2.43–2.51 Å
Volume 466.6 Å³ per formula unit, formation energy −3.429 eV/atom